## Lowest-energy products of mixtures of solids, 0 K (calculated, from a machine-learned potential)

3 TmI3 + Tb = TbI3 + 3 TmI2   -263 ± 20 kJ/mol
GeS2 + HfS2: no products of lower energy found
GeSe2 + K2Se = K2GeSe3   -122 ± 17 kJ/mol
ZrO2 + OsO2: no products of lower energy found
Eu2O3 + B2O3 = 2 EuBO3   -146 ± 16 kJ/mol
ErI3 + Ac = Er + AcI3   -60 ± 10 kJ/mol

## Crystal structure (±0.05 eV/atom)

### TmCo4In
Space group F-43m (No. 216), 24 atoms in the conventional cell
Cell: a = 7.018 Å
Tm ×4 at 0.0000 0.0000 0.0000
In ×4 at 0.2500 0.2500 0.2500
Co ×16 at 0.8752 0.1248 0.3752
Volume 86.4 Å³ per formula unit, formation energy -0.208 eV/atom